Relaxed crystal structure (calculated, machine-learned potential, ±0.03 eV per atom)

### Li3MnCPO7
Space group P1 (No. 1), 52 atoms in the conventional cell
Cell: a = 6.513 Å, b = 8.607 Å, c = 9.820 Å, α = 90.33 °, β = 91.13 °, γ = 101.07 °
Li ×1 at 0.6738 0.9206 0.3299; neighbours 4 O at 1.89–2.18 Å
Li ×1 at 0.6624 0.9218 0.8314; neighbours 5 O at 1.91–2.24 Å
Li ×1 at 0.5868 0.6931 0.1043; neighbours 4 O at 1.98–2.01 Å
Li ×1 at 0.0044 0.7835 0.5979; neighbours 4 O at 1.91–2.27 Å
Li ×1 at 0.6030 0.6935 0.6030; neighbours 4 O at 1.90–2.08 Å
Li ×1 at 0.7422 0.3620 0.1053; neighbours 5 O at 1.98–2.24 Å
Li ×1 at 0.4996 0.2431 0.2958; neighbours 4 O at 1.91–2.03 Å
Li ×1 at 0.0428 0.2328 0.4094; neighbours 4 O at 1.92–2.13 Å
Li ×1 at 0.4163 0.3104 0.9119; neighbours 4 O at 1.90–2.05 Å
Li ×1 at 0.9408 0.2625 0.9059; neighbours 4 O at 1.91–2.13 Å
Li ×1 at 0.2107 0.1232 0.1251; neighbours 4 O at 1.91–2.31 Å
Li ×1 at 0.3578 0.0855 0.6671; neighbours 5 O at 1.96–2.23 Å
Mn ×1 at 0.0440 0.7619 0.1260; neighbours 6 O at 2.10–2.31 Å
Mn ×1 at 0.2618 0.6344 0.4118; neighbours 5 O at 2.04–2.15 Å
Mn ×1 at 0.2767 0.6465 0.8777; neighbours 6 O at 2.07–2.58 Å
Mn ×1 at 0.7264 0.3544 0.6028; neighbours 5 O at 2.08–2.15 Å
P ×1 at 0.7535 0.5817 0.3567; neighbours 4 O at 1.52–1.55 Å
P ×1 at 0.7682 0.5804 0.8576; neighbours 4 O at 1.53–1.55 Å
P ×1 at 0.2279 0.4215 0.1536; neighbours 4 O at 1.52–1.56 Å
P ×1 at 0.2378 0.4109 0.6603; neighbours 4 O at 1.52–1.56 Å
C ×1 at 0.2401 0.9640 0.3819; neighbours 3 O at 1.27–1.30 Å
C ×1 at 0.2741 0.9801 0.8990; neighbours 3 O at 1.26–1.30 Å
C ×1 at 0.7320 0.0297 0.1043; neighbours 3 O at 1.27–1.32 Å
C ×1 at 0.7511 0.0236 0.5981; neighbours 3 O at 1.27–1.29 Å
O ×1 at 0.2459 0.9422 0.5100; neighbours 1 C at 1.27 Å, 2 Li at 2.01–2.08 Å
O ×1 at 0.7789 0.8954 0.1485; neighbours 1 C at 1.32 Å, 2 Li at 1.95–1.98 Å, 1 Mn at 2.26 Å
O ×1 at 0.2487 0.9410 0.0244; neighbours 1 C at 1.28 Å, 1 Li at 1.91 Å, 1 Mn at 2.10 Å
O ×1 at 0.2568 0.8480 0.2997; neighbours 1 C at 1.30 Å, 2 Mn at 2.15–2.21 Å
O ×1 at 0.7794 0.8906 0.6477; neighbours 1 C at 1.29 Å, 3 Li at 1.90–2.01 Å
O ×1 at 0.3348 0.8848 0.8126; neighbours 1 C at 1.30 Å, 2 Li at 2.10–2.23 Å, 1 Mn at 2.12 Å
O ×1 at 0.9511 0.6525 0.4380; neighbours 1 P at 1.52 Å, 1 Li at 1.91 Å, 1 Mn at 2.08 Å
O ×1 at 0.5923 0.6868 0.3912; neighbours 1 P at 1.55 Å, 2 Li at 2.08 Å, 1 Mn at 2.13 Å
O ×1 at 0.9738 0.6674 0.9239; neighbours 1 P at 1.53 Å, 2 Mn at 2.07–2.15 Å
O ×1 at 0.6024 0.6766 0.9006; neighbours 1 P at 1.55 Å, 2 Li at 2.01–2.19 Å, 1 Mn at 2.09 Å
O ×1 at 0.2820 0.5959 0.1037; neighbours 1 P at 1.56 Å, 1 Li at 2.00 Å, 2 Mn at 2.26–2.31 Å
O ×1 at 0.7928 0.5874 0.2019; neighbours 1 P at 1.55 Å, 2 Li at 1.99–2.12 Å, 1 Mn at 2.15 Å
O ×1 at 0.3149 0.5881 0.6229; neighbours 1 P at 1.56 Å, 1 Li at 1.93 Å, 2 Mn at 2.15–2.58 Å
O ×1 at 0.7886 0.5821 0.7016; neighbours 1 P at 1.54 Å, 2 Li at 1.93–2.27 Å, 1 Mn at 2.15 Å
O ×1 at 0.2014 0.4235 0.3083; neighbours 1 P at 1.53 Å, 1 Li at 2.04 Å, 1 Mn at 2.04 Å
O ×1 at 0.6752 0.4093 0.3963; neighbours 1 P at 1.53 Å, 1 Li at 1.91 Å, 1 Mn at 2.12 Å
O ×1 at 0.1961 0.4116 0.8149; neighbours 1 P at 1.55 Å, 2 Li at 2.04–2.11 Å, 1 Mn at 2.08 Å
O ×1 at 0.7116 0.4085 0.9039; neighbours 1 P at 1.53 Å, 3 Li at 1.95–2.13 Å
O ×1 at 0.0313 0.3262 0.0869; neighbours 1 P at 1.52 Å, 3 Li at 1.91–2.31 Å
O ×1 at 0.4074 0.3345 0.1193; neighbours 1 P at 1.55 Å, 4 Li at 2.02–2.16 Å
O ×1 at 0.4040 0.3135 0.6323; neighbours 1 P at 1.52 Å, 1 Li at 1.96 Å, 1 Mn at 2.09 Å
O ×1 at 0.0394 0.3419 0.5802; neighbours 1 P at 1.52 Å, 1 Li at 1.92 Å, 1 Mn at 2.08 Å
O ×1 at 0.6687 0.1175 0.1925; neighbours 1 C at 1.27 Å, 3 Li at 1.98–2.24 Å
O ×1 at 0.2246 0.0978 0.3294; neighbours 1 C at 1.29 Å, 3 Li at 1.98–2.02 Å
O ×1 at 0.6808 0.1178 0.6804; neighbours 1 C at 1.29 Å, 2 Li at 2.07–2.24 Å, 1 Mn at 2.15 Å
O ×1 at 0.7511 0.0646 0.9793; neighbours 1 C at 1.27 Å, 2 Li at 1.91–2.05 Å
O ×1 at 0.2462 0.1137 0.8582; neighbours 1 C at 1.26 Å, 2 Li at 1.90–2.06 Å
O ×1 at 0.7854 0.0598 0.4745; neighbours 1 C at 1.27 Å, 2 Li at 1.89–2.13 Å
Volume 135.0 Å³ per formula unit, formation energy -30.29 eV per formula unit

* * *

Relaxed crystal structure (±3 kJ/mol per atom)

### Li3MnCPO7
Space group P2_1/c (No. 14), 52 atoms in the conventional cell
Cell: a = 9.526 Å, b = 6.444 Å, c = 9.500 Å, β = 116.92 °
Li ×4 at 0.8913 0.2318 0.5606
Li ×4 at 0.7011 0.4790 0.7199
Li ×4 at 0.6309 0.7262 0.9274
Mn ×4 at 0.7516 0.9822 0.7651
P ×4 at 0.5923 0.2547 0.9377
C ×4 at 0.9477 0.7385 0.6114
O ×4 at 0.9278 0.7813 0.9692
O ×4 at 0.9101 0.2268 0.7732
O ×4 at 0.8326 0.7691 0.6414
O ×4 at 0.6821 0.0522 0.9463
O ×4 at 0.6913 0.4278 0.9177
O ×4 at 0.5768 0.7444 0.6946
O ×4 at 0.5866 0.2169 0.5967
Volume 130.0 Å³ per formula unit, formation energy -2916 kJ/mol